## Average K voltages between lowest structures, 0 K (calculated, machine-learned potential, ±0.13 V)

composition without K  step                K per unit of it  voltage against K metal (V)
MnTe2                  MnTe2 to K2MnTe2    0 to 2            2.01
Nb3Te4                 Nb3Te4 to KNb6Te8   0 to 0.5          1.55
SnTe3                  K2SnTe3 to K3SnTe3  2 to 3            1.82

---

## T2Te3 in Fddd (No. 70): T = Tb, Dy, Ho, Er, Tm and Lu (±0.03 eV per atom)

compound  a (Å)  b (Å)   c (Å)   T–Te distance (Å)  formation energy (eV per formula unit)
Tb2Te3    8.648  12.211  25.913  3.05               -8.16
Dy2Te3    8.653  12.192  25.897  3.04               -8.27
Ho2Te3    8.631  12.154  25.818  3.03               -8.24
Er2Te3    8.596  12.109  25.713  3.02               -8.26
Tm2Te3    8.569  12.078  25.638  3.01               -8.11
Lu2Te3    8.465  11.971  25.361  2.99               -7.89

---

## Reactions of Al2Te3 with tellurides of the alkali metals (±0.2 eV)

element,reaction,reaction energy per formula unit formed (eV),change in volume (%)
Na,3 Na2Te + Al2Te3 -> 2 Na3AlTe3,-0.38,-3.9
K,3 K2Te + Al2Te3 -> 2 K3AlTe3,-0.99,-8.0
Cs,3 Cs2Te + Al2Te3 -> 2 Cs3AlTe3,-1.32,-0.4

---

## MTe3 in Cmcm (No. 63): M = La, Ce, Pr, Nd, Sm, Tb, Dy, Ho, Er, Tm and Lu (±3 kJ/mol per atom)

| compound | a (Å) | b (Å) | c (Å) | M–Te distance (Å) | energy of formation (kJ/mol) |
| --- | --- | --- | --- | --- | --- |
| LaTe3 | 4.376 | 26.156 | 4.376 | 3.25 | -475 |
| CeTe3 | 4.356 | 25.861 | 4.357 | 3.22 | -463 |
| PrTe3 | 4.343 | 25.760 | 4.344 | 3.21 | -454 |
| NdTe3 | 4.333 | 25.656 | 4.335 | 3.20 | -450 |
| SmTe3 | 4.318 | 25.527 | 4.320 | 3.19 | -436 |
| TbTe3 | 4.296 | 25.269 | 4.298 | 3.17 | -423 |
| DyTe3 | 4.294 | 25.185 | 4.296 | 3.16 | -423 |
| HoTe3 | 4.289 | 25.131 | 4.290 | 3.14 | -418 |
| ErTe3 | 4.281 | 25.078 | 4.284 | 3.13 | -413 |
| TmTe3 | 4.275 | 25.034 | 4.276 | 3.12 | -399 |
| LuTe3 | 4.257 | 24.993 | 4.259 | 3.09 | -377 |